Crystal structures (computed, ±5 kJ/mol per atom)

Mg6FeAl
Space group Amm2 (No. 38), 16 atoms in the conventional cell
Cell: a = 4.883 Å, b = 6.040 Å, c = 10.637 Å
Mg ×4 at 0.5000 0.2506 0.4180; neighbours 8 Mg at 3.01–3.03 Å, 2 Fe at 3.04–3.07 Å, 2 Al at 3.05 Å
Mg ×4 at 0.0000 0.7429 0.0854; neighbours 8 Mg at 2.93–3.17 Å, 2 Fe at 2.99 Å, 2 Al at 3.03 Å
Mg ×2 at 0.0000 0.0000 0.3296; neighbours 2 Al at 2.98 Å, 10 Mg at 3.02–3.09 Å
Mg ×2 at 0.0000 0.5000 0.3253; neighbours 10 Mg at 2.94–3.17 Å, 2 Fe at 2.95 Å
Al ×2 at 0.5000 0.0000 0.1687; neighbours 10 Mg at 2.98–3.06 Å, 2 Fe at 3.02 Å
Fe ×2 at 0.5000 0.5000 0.1695; neighbours 10 Mg at 2.95–3.07 Å, 2 Al at 3.02 Å
Volume 156.9 Å³ per formula unit, formation energy 102 kJ/mol

Mg14FeAl
Space group P-6m2 (No. 187), 16 atoms in the conventional cell
Cell: a = 6.235 Å, c = 10.031 Å
Mg ×3 at 0.6669 0.8335 0.0000; neighbours 10 Mg at 3.08–3.14 Å, 2 Al at 3.12 Å
Mg ×3 at 0.6655 0.8327 0.5000; neighbours 10 Mg at 3.07–3.13 Å, 2 Fe at 3.12 Å
Mg ×6 at 0.8283 0.1717 0.2549; neighbours 1 Fe at 3.02 Å, 10 Mg at 3.02–3.21 Å, 1 Al at 3.10 Å
Mg ×2 at 0.3333 0.6667 0.2491; neighbours 12 Mg at 3.08–3.12 Å
Al ×1 at 0.6667 0.3333 0.0000; neighbours 12 Mg at 3.10–3.12 Å
Fe ×1 at 0.6667 0.3333 0.5000; neighbours 12 Mg at 3.02–3.12 Å
Volume 337.8 Å³ per formula unit, formation energy 112 kJ/mol

MgAlFeO4
Space group Imma (No. 74), 28 atoms in the conventional cell
Cell: a = 5.759 Å, b = 5.785 Å, c = 8.211 Å
Mg ×4 at 0.5000 0.5000 0.5000; neighbours 6 O at 2.02–2.05 Å
Al ×4 at 0.7500 0.2500 0.7500; neighbours 6 O at 1.89–1.94 Å
Fe ×4 at 0.0000 0.7500 0.6178; neighbours 4 O at 1.86–1.93 Å
O ×8 at 0.2572 0.2500 0.5198; neighbours 1 Fe at 1.86 Å, 1 Al at 1.89 Å, 2 Mg at 2.02 Å
O ×8 at 0.5000 0.0251 0.7489; neighbours 1 Fe at 1.93 Å, 2 Al at 1.94 Å, 1 Mg at 2.05 Å
Volume 68.4 Å³ per formula unit, formation energy -1853 kJ/mol

MgAl8Fe3P8O40
Space group P-1 (No. 2), 60 atoms in the conventional cell
Cell: a = 7.065 Å, b = 7.156 Å, c = 12.478 Å, α = 90.12 °, β = 90.30 °, γ = 90.50 °
Mg ×1 at 0.0000 0.5000 0.0000; neighbours 6 O at 1.97–2.07 Å
Al ×2 at 0.1187 0.2263 0.8610; neighbours 6 O at 1.79–2.05 Å
Al ×2 at 0.6181 0.2271 0.3640; neighbours 6 O at 1.79–2.02 Å
Al ×2 at 0.6121 0.7355 0.8800; neighbours 6 O at 1.78–2.03 Å
Al ×2 at 0.1348 0.7241 0.3874; neighbours 6 O at 1.79–2.07 Å
Fe ×1 at 0.5000 0.5000 0.5000; neighbours 6 O at 1.81–1.98 Å
Fe ×2 at 0.7554 0.9979 0.7498; neighbours 6 O at 1.78–2.00 Å
P ×2 at 0.4951 0.3755 0.7512; neighbours 4 O at 1.50–1.55 Å
P ×2 at 0.9917 0.3808 0.2493; neighbours 4 O at 1.50–1.56 Å
P ×2 at 0.2460 0.8778 0.9976; neighbours 4 O at 1.50–1.56 Å
P ×2 at 0.7563 0.8775 0.4975; neighbours 4 O at 1.50–1.55 Å
O ×2 at 0.2349 0.3301 0.9999; neighbours 2 Al at 1.90–2.05 Å, 1 Mg at 2.07 Å
O ×2 at 0.7086 0.3549 0.5000; neighbours 1 Fe at 1.81 Å, 2 Al at 1.88–2.02 Å
O ×2 at 0.5418 0.8517 0.7482; neighbours 1 Fe at 1.83 Å, 2 Al at 1.88–1.91 Å
O ×2 at 0.0395 0.8567 0.2507; neighbours 1 Fe at 1.78 Å, 2 Al at 1.87–2.07 Å
O ×2 at 0.9093 0.2501 0.9574; neighbours 1 P at 1.53 Å, 1 Al at 1.92 Å, 1 Mg at 1.97 Å
O ×2 at 0.3901 0.2591 0.4543; neighbours 1 P at 1.54 Å, 1 Fe at 1.97 Å, 1 Al at 1.99 Å
O ×2 at 0.8621 0.7558 0.8007; neighbours 1 P at 1.56 Å, 1 Fe at 2.00 Å, 1 Al at 2.03 Å
O ×2 at 0.3559 0.7582 0.2954; neighbours 1 P at 1.54 Å, 1 Al at 1.96 Å, 1 Fe at 2.00 Å
O ×2 at 0.9342 0.5101 0.1568; neighbours 1 P at 1.54 Å, 1 Al at 1.94 Å, 1 Mg at 2.01 Å
O ×2 at 0.4439 0.5042 0.6556; neighbours 1 P at 1.55 Å, 1 Fe at 1.98 Å, 1 Al at 1.99 Å
O ×2 at 0.3110 0.0014 0.0947; neighbours 1 P at 1.56 Å, 1 Al at 1.98 Å, 1 Fe at 2.00 Å
O ×2 at 0.8071 0.0063 0.5940; neighbours 1 P at 1.55 Å, 1 Fe at 1.98 Å, 1 Al at 1.98 Å
O ×2 at 0.5954 0.2442 0.0403; neighbours 1 P at 1.50 Å, 1 Al at 1.78 Å
O ×2 at 0.0787 0.2358 0.5390; neighbours 1 P at 1.50 Å, 1 Al at 1.79 Å
O ×2 at 0.6695 0.7427 0.2147; neighbours 1 P at 1.50 Å, 1 Al at 1.79 Å
O ×2 at 0.1707 0.7372 0.7116; neighbours 1 P at 1.50 Å, 1 Al at 1.79 Å
O ×2 at 0.5759 0.4956 0.8400; neighbours 1 P at 1.51 Å, 1 Al at 1.80 Å
O ×2 at 0.0827 0.4949 0.3377; neighbours 1 P at 1.51 Å, 1 Al at 1.79 Å
O ×2 at 0.1705 0.9973 0.9091; neighbours 1 P at 1.50 Å, 1 Al at 1.79 Å
O ×2 at 0.6698 0.9960 0.4112; neighbours 1 P at 1.50 Å, 1 Al at 1.80 Å
Volume 630.8 Å³ per formula unit, formation energy -15076 kJ/mol


Crystal structures (±0.7 kcal/mol per atom)

Mg3Al8FeSi10O36
Space group C2 (No. 5), 116 atoms in the conventional cell
Cell: a = 9.713 Å, b = 17.085 Å, c = 9.318 Å, β = 90.04 °
Mg ×2 at 0.5000 0.1624 0.5000; neighbours 6 O at 2.10 Å
Mg ×2 at 0.0000 0.3375 0.5000; neighbours 6 O at 2.09 Å
Mg ×2 at 0.0000 0.3372 0.0000; neighbours 6 O at 2.08 Å
Al ×4 at 0.8081 0.4491 0.2506; neighbours 4 O at 1.71–1.77 Å
Al ×4 at 0.6926 0.0505 0.2506; neighbours 4 O at 1.71–1.77 Å
Al ×4 at 0.7496 0.2501 0.5002; neighbours 4 O at 1.75 Å
Al ×4 at 0.7521 0.2509 0.0001; neighbours 4 O at 1.75 Å
Fe ×2 at 0.5000 0.1621 0.0000; neighbours 6 O at 2.14 Å
Si ×2 at 0.0000 0.5000 0.5000; neighbours 4 O at 1.63 Å
Si ×2 at 0.0000 0.4980 0.0000; neighbours 4 O at 1.62 Å
Si ×4 at 0.2619 0.3647 0.2505; neighbours 4 O at 1.57–1.64 Å
Si ×4 at 0.2369 0.1352 0.2506; neighbours 4 O at 1.57–1.63 Å
Si ×4 at 0.5776 0.3080 0.2507; neighbours 4 O at 1.58–1.63 Å
Si ×4 at 0.9216 0.1927 0.2508; neighbours 4 O at 1.58–1.63 Å
O ×4 at 0.6833 0.3786 0.2534; neighbours 1 Si at 1.58 Å, 1 Al at 1.71 Å
O ×4 at 0.8132 0.1234 0.2496; neighbours 1 Si at 1.58 Å, 1 Al at 1.71 Å
O ×4 at 0.3974 0.2524 0.6089; neighbours 1 Si at 1.63 Å, 1 Al at 1.75 Å, 1 Mg at 2.10 Å
O ×4 at 0.1033 0.2477 0.6083; neighbours 1 Si at 1.63 Å, 1 Al at 1.75 Å, 1 Mg at 2.09 Å
O ×4 at 0.1012 0.2477 0.8907; neighbours 1 Si at 1.63 Å, 1 Al at 1.75 Å, 1 Mg at 2.08 Å
O ×4 at 0.3951 0.2553 0.8927; neighbours 1 Si at 1.63 Å, 1 Al at 1.75 Å, 1 Fe at 2.14 Å
O ×4 at 0.4192 0.3343 0.2498; neighbours 2 Si at 1.60 Å
O ×4 at 0.0784 0.1635 0.2535; neighbours 2 Si at 1.60 Å
O ×4 at 0.6889 0.1737 0.6086; neighbours 1 Si at 1.63 Å, 1 Al at 1.75 Å, 1 Mg at 2.10 Å
O ×4 at 0.8112 0.3263 0.6082; neighbours 1 Si at 1.63 Å, 1 Al at 1.75 Å, 1 Mg at 2.10 Å
O ×4 at 0.8121 0.3272 0.8914; neighbours 1 Si at 1.64 Å, 1 Al at 1.75 Å, 1 Mg at 2.09 Å
O ×4 at 0.6945 0.1738 0.8928; neighbours 1 Si at 1.63 Å, 1 Al at 1.75 Å, 1 Fe at 2.15 Å
O ×4 at 0.2522 0.4565 0.2521; neighbours 1 Si at 1.57 Å, 1 Al at 1.71 Å
O ×4 at 0.2515 0.0436 0.2496; neighbours 1 Si at 1.57 Å, 1 Al at 1.71 Å
O ×4 at 0.0835 0.4374 0.5985; neighbours 1 Si at 1.63 Å, 1 Al at 1.77 Å, 1 Mg at 2.10 Å
O ×4 at 0.4166 0.0624 0.5991; neighbours 1 Si at 1.63 Å, 1 Al at 1.77 Å, 1 Mg at 2.10 Å
O ×4 at 0.4140 0.0599 0.9027; neighbours 1 Si at 1.62 Å, 1 Al at 1.77 Å, 1 Fe at 2.14 Å
O ×4 at 0.0832 0.4360 0.9001; neighbours 1 Si at 1.62 Å, 1 Al at 1.77 Å, 1 Mg at 2.09 Å
Volume 773.1 Å³ per formula unit, formation energy -4335 kcal/mol

Mg9Al8Fe3Si12O48
Space group C2 (No. 5), 160 atoms in the conventional cell
Cell: a = 16.144 Å, b = 11.418 Å, c = 11.404 Å, β = 134.91 °
Mg ×2 at 0.5000 0.8748 0.5000; neighbours 8 O at 2.19–2.34 Å
Mg ×4 at 0.2504 0.5006 0.8755; neighbours 8 O at 2.18–2.34 Å
Mg ×4 at 0.6249 0.2498 0.3750; neighbours 8 O at 2.18–2.33 Å
Mg ×2 at 0.0000 0.8748 0.5000; neighbours 8 O at 2.19–2.33 Å
Mg ×2 at 0.5000 0.1252 0.0000; neighbours 8 O at 2.18–2.33 Å
Mg ×4 at 0.7499 0.5002 0.6248; neighbours 8 O at 2.19–2.33 Å
Al ×4 at 0.7497 0.2500 0.2496; neighbours 6 O at 1.88 Å
Al ×4 at 0.7506 0.7500 0.2506; neighbours 6 O at 1.88 Å
Al ×4 at 0.5002 0.0002 0.2506; neighbours 6 O at 1.88 Å
Al ×4 at 0.9996 0.9997 0.7496; neighbours 6 O at 1.88 Å
Fe ×4 at 0.3751 0.7498 0.1250; neighbours 8 O at 2.21–2.34 Å
Fe ×2 at 0.5000 0.6252 0.0000; neighbours 8 O at 2.21–2.34 Å
Si ×4 at 0.6265 0.7502 0.3766; neighbours 4 O at 1.63 Å
Si ×2 at 0.5000 0.3739 0.0000; neighbours 4 O at 1.63 Å
Si ×2 at 0.0000 0.6249 0.5000; neighbours 4 O at 1.63 Å
Si ×4 at 0.7501 0.9999 0.1252; neighbours 4 O at 1.63 Å
Si ×4 at 0.8763 0.7500 0.1265; neighbours 4 O at 1.63 Å
Si ×2 at 0.5000 0.6247 0.5000; neighbours 4 O at 1.63 Å
Si ×2 at 0.0000 0.3765 0.0000; neighbours 4 O at 1.63 Å
Si ×4 at 0.7501 0.4998 0.3750; neighbours 4 O at 1.63 Å
O ×4 at 0.9034 0.7822 0.8527; neighbours 1 Si at 1.63 Å, 1 Al at 1.88 Å, 2 Mg at 2.18–2.33 Å
O ×4 at 0.0964 0.7170 0.5455; neighbours 1 Si at 1.63 Å, 1 Al at 1.88 Å, 2 Mg at 2.19–2.32 Å
O ×4 at 0.6995 0.0967 0.1666; neighbours 1 Si at 1.63 Å, 1 Al at 1.88 Å, 2 Mg at 2.19–2.33 Å
O ×4 at 0.8010 0.9032 0.2679; neighbours 1 Si at 1.63 Å, 1 Al at 1.88 Å, 2 Mg at 2.19–2.33 Å
O ×4 at 0.7179 0.8011 0.3710; neighbours 1 Si at 1.63 Å, 1 Al at 1.88 Å, 2 Mg at 2.19–2.33 Å
O ×4 at 0.7181 0.6993 0.5648; neighbours 1 Si at 1.63 Å, 1 Al at 1.88 Å, 2 Mg at 2.18–2.32 Å
O ×4 at 0.5969 0.7169 0.6468; neighbours 1 Si at 1.63 Å, 1 Al at 1.88 Å, 1 Mg at 2.19 Å, 1 Fe at 2.34 Å
O ×4 at 0.9026 0.2850 0.9529; neighbours 1 Si at 1.63 Å, 1 Al at 1.89 Å, 2 Fe at 2.21–2.33 Å
O ×4 at 0.3001 0.9032 0.3325; neighbours 1 Si at 1.63 Å, 1 Al at 1.88 Å, 2 Mg at 2.19–2.34 Å
O ×4 at 0.7003 0.5970 0.2331; neighbours 1 Si at 1.63 Å, 1 Al at 1.88 Å, 1 Mg at 2.18 Å, 1 Fe at 2.34 Å
O ×4 at 0.7849 0.6988 0.1321; neighbours 1 Si at 1.63 Å, 1 Al at 1.88 Å, 1 Fe at 2.22 Å, 1 Mg at 2.32 Å
O ×4 at 0.7848 0.8008 0.9379; neighbours 1 Si at 1.63 Å, 1 Al at 1.88 Å, 1 Fe at 2.21 Å, 1 Mg at 2.34 Å
O ×4 at 0.6528 0.5498 0.8699; neighbours 1 Si at 1.63 Å, 1 Al at 1.88 Å, 1 Mg at 2.19 Å, 1 Fe at 2.34 Å
O ×4 at 0.3468 0.9505 0.0641; neighbours 1 Si at 1.63 Å, 1 Al at 1.88 Å, 1 Mg at 2.19 Å, 1 Fe at 2.34 Å
O ×4 at 0.4497 0.0326 0.3530; neighbours 1 Si at 1.63 Å, 1 Al at 1.88 Å, 2 Mg at 2.19–2.34 Å
O ×4 at 0.9492 0.9655 0.0464; neighbours 1 Si at 1.63 Å, 1 Al at 1.88 Å, 1 Fe at 2.21 Å, 1 Mg at 2.33 Å
O ×4 at 0.9650 0.3471 0.6639; neighbours 1 Si at 1.63 Å, 1 Al at 1.88 Å, 1 Fe at 2.22 Å, 1 Mg at 2.32 Å
O ×4 at 0.4649 0.6529 0.7653; neighbours 1 Si at 1.63 Å, 1 Al at 1.88 Å, 2 Fe at 2.21–2.33 Å
O ×4 at 0.8467 0.9491 0.6299; neighbours 1 Si at 1.63 Å, 1 Al at 1.88 Å, 2 Mg at 2.19–2.33 Å
O ×4 at 0.6535 0.0505 0.4365; neighbours 1 Si at 1.63 Å, 1 Al at 1.88 Å, 2 Mg at 2.19–2.33 Å
O ×4 at 0.5507 0.9679 0.1477; neighbours 1 Si at 1.63 Å, 1 Al at 1.88 Å, 2 Mg at 2.19–2.33 Å
O ×4 at 0.5509 0.5328 0.4541; neighbours 1 Si at 1.63 Å, 1 Al at 1.88 Å, 2 Mg at 2.19–2.33 Å
O ×4 at 0.0320 0.6534 0.8326; neighbours 1 Si at 1.63 Å, 1 Al at 1.88 Å, 2 Mg at 2.18–2.32 Å
O ×4 at 0.0321 0.8467 0.7309; neighbours 1 Si at 1.63 Å, 1 Al at 1.88 Å, 2 Mg at 2.19–2.32 Å
Volume 744.4 Å³ per formula unit, formation energy -5810 kcal/mol

Mg2Al16Fe6Si20O73
Space group P1 (No. 1), 117 atoms in the conventional cell
Cell: a = 9.880 Å, b = 13.470 Å, c = 13.484 Å, α = 87.10 °, β = 69.02 °, γ = 69.05 °
Mg: neighbours 6 O at 2.09–2.11 Å
Al: neighbours 4 O at 1.71–1.77 Å
Fe: neighbours 6 O at 2.12–2.16 Å
Si: neighbours 4 O at 1.57–1.64 Å
O: neighbours 0 to 2 Si at 1.57–1.64 Å, 0 to 1 Al at 1.71–1.77 Å, 0 to 1 Mg at 2.09–2.11 Å, 0 to 1 Fe at 2.12–2.16 Å
Volume 1558.6 Å³ per formula unit, formation energy -8265 kcal/mol